Crystal structures (computed, ±0.7 kcal/mol per atom)

LaVO4
Space group P2_1/c (No. 14), 24 atoms in the conventional cell
Cell: a = 6.691 Å, b = 7.267 Å, c = 8.358 Å, β = 125.71 °
La ×4 at 0.3252 0.3442 0.7232; neighbours 10 O at 2.49–3.34 Å
V ×4 at 0.8138 0.3359 0.6994; neighbours 4 O at 1.70–1.72 Å
O ×4 at 0.1100 0.2796 0.8830; neighbours 1 V at 1.70 Å, 2 La at 2.49–2.51 Å
O ×4 at 0.8442 0.3949 0.5184; neighbours 1 V at 1.70 Å, 3 La at 2.51–3.34 Å
O ×4 at 0.6811 0.9967 0.2551; neighbours 1 V at 1.72 Å, 2 La at 2.49–2.52 Å
O ×4 at 0.6082 0.3429 0.1134; neighbours 1 V at 1.72 Å, 3 La at 2.55–2.88 Å
Volume 82.5 Å³ per formula unit, formation energy -442 kcal/mol

LaV3O9
Space group P2_1/m (No. 11), 26 atoms in the conventional cell
Cell: a = 4.927 Å, b = 9.507 Å, c = 7.409 Å, β = 100.77 °
La ×2 at 0.4240 0.2500 0.9969; neighbours 10 O at 2.44–2.97 Å
V ×2 at 0.7589 0.2500 0.6474; neighbours 4 O at 1.64–1.80 Å
V ×4 at 0.0562 0.5726 0.6987; neighbours 5 O at 1.63–1.99 Å
O ×2 at 0.4252 0.2500 0.6433; neighbours 1 V at 1.64 Å, 1 La at 2.62 Å
O ×2 at 0.7776 0.2500 0.2747; neighbours 2 V at 1.87 Å, 1 La at 2.44 Å
O ×4 at 0.1161 0.5917 0.4413; neighbours 3 V at 1.80–1.99 Å
O ×4 at 0.7211 0.9900 0.1419; neighbours 1 V at 1.65 Å, 2 La at 2.55–2.97 Å
O ×2 at 0.1160 0.7500 0.1262; neighbours 1 V at 1.68 Å, 2 La at 2.60–2.65 Å
O ×4 at 0.7796 0.8895 0.7809; neighbours 1 V at 1.63 Å, 1 La at 2.47 Å
Volume 170.5 Å³ per formula unit, formation energy -817 kcal/mol

ZnLa2VO6
Space group P-1 (No. 2), 10 atoms in the conventional cell
Cell: a = 5.431 Å, b = 5.454 Å, c = 5.523 Å, α = 61.19 °, β = 60.97 °, γ = 62.10 °
La ×2 at 0.7526 0.7475 0.7509; neighbours 12 O at 2.38–3.20 Å
V ×1 at 0.0000 0.0000 0.0000; neighbours 6 O at 1.86–1.96 Å
Zn ×1 at 0.5000 0.5000 0.5000; neighbours 6 O at 2.06 Å
O ×2 at 0.1719 0.7602 0.3136; neighbours 1 V at 1.96 Å, 1 Zn at 2.06 Å, 4 La at 2.38–3.18 Å
O ×2 at 0.3050 0.1671 0.7689; neighbours 1 V at 1.86 Å, 1 Zn at 2.07 Å, 4 La at 2.44–3.18 Å
O ×2 at 0.7588 0.3153 0.1717; neighbours 1 V at 1.96 Å, 1 Zn at 2.06 Å, 4 La at 2.38–3.20 Å
Volume 119.4 Å³ per formula unit, formation energy -708 kcal/mol

LaW9O28
Space group Cm (No. 8), 76 atoms in the conventional cell
Cell: a = 21.840 Å, b = 12.662 Å, c = 3.965 Å, β = 90.14 °
La ×2 at 0.4952 0.5000 0.9426; neighbours 8 O at 2.13–2.80 Å
W ×4 at 0.7500 0.2580 0.9187; neighbours 6 O at 1.74–2.23 Å
W ×2 at 0.6613 0.5000 0.0670; neighbours 6 O at 1.73–2.25 Å
W ×4 at 0.9166 0.2491 0.0719; neighbours 6 O at 1.74–2.23 Å
W ×2 at 0.9956 0.5000 0.9127; neighbours 6 O at 1.73–2.23 Å
W ×4 at 0.0842 0.7417 0.0678; neighbours 6 O at 1.74–2.23 Å
W ×2 at 0.3261 0.5000 0.0678; neighbours 6 O at 1.75–2.22 Å
O ×4 at 0.2721 0.6082 0.9975; neighbours 2 W at 1.83–1.98 Å
O ×4 at 0.1669 0.7140 0.9956; neighbours 2 W at 1.86–1.92 Å
O ×4 at 0.7497 0.2526 0.4808; neighbours 2 W at 1.74–2.23 Å
O ×4 at 0.7264 0.3950 0.9866; neighbours 2 W at 1.83–1.97 Å
O ×4 at 0.8330 0.2837 0.9942; neighbours 2 W at 1.87–1.90 Å
O ×2 at 0.6676 0.5000 0.5017; neighbours 2 W at 1.73–2.25 Å
O ×4 at 0.9167 0.2490 0.5103; neighbours 2 W at 1.74–2.23 Å
O ×4 at 0.9390 0.3892 0.9953; neighbours 2 W at 1.87–1.90 Å
O ×4 at 0.0577 0.3931 0.9953; neighbours 2 W at 1.83–1.94 Å
O ×2 at 0.9966 0.5000 0.4760; neighbours 2 W at 1.73–2.23 Å
O ×4 at 0.0002 0.7952 0.0009; neighbours 2 W at 1.93–1.97 Å, 1 La at 2.61 Å
O ×4 at 0.3942 0.3966 0.0035; neighbours 2 W at 1.93–2.00 Å, 1 La at 2.58 Å
O ×4 at 0.0834 0.7453 0.5057; neighbours 2 W at 1.74–2.23 Å
O ×2 at 0.3303 0.5000 0.5075; neighbours 2 W at 1.75–2.22 Å
O ×4 at 0.1067 0.8914 0.9907; neighbours 2 W at 1.84–1.98 Å, 1 La at 2.80 Å
O ×2 at 0.5329 0.5000 0.4466; neighbours 2 La at 2.13–2.16 Å
Volume 548.2 Å³ per formula unit, formation energy -1989 kcal/mol

La2WO6
Space group P2_12_12_1 (No. 19), 72 atoms in the conventional cell
Cell: a = 7.479 Å, b = 10.326 Å, c = 12.752 Å
La ×4 at 0.2623 0.0538 0.1360; neighbours 10 O at 2.45–3.35 Å
La ×4 at 0.2633 0.5473 0.3260; neighbours 10 O at 2.32–3.27 Å
La ×4 at 0.5680 0.0844 0.9158; neighbours 8 O at 2.39–2.64 Å
La ×4 at 0.5236 0.2214 0.4149; neighbours 10 O at 2.33–3.35 Å
W ×4 at 0.9489 0.2713 0.3182; neighbours 6 O at 1.78–2.25 Å
W ×4 at 0.0350 0.1221 0.8695; neighbours 6 O at 1.89–2.00 Å
O ×4 at 0.7523 0.5897 0.5551; neighbours 1 W at 1.89 Å, 2 La at 2.43–2.47 Å
O ×4 at 0.4785 0.0568 0.7305; neighbours 1 W at 1.89 Å, 3 La at 2.45–2.49 Å
O ×4 at 0.4522 0.0461 0.2927; neighbours 1 W at 2.00 Å, 3 La at 2.45–2.61 Å
O ×4 at 0.3202 0.3510 0.2054; neighbours 1 W at 1.89 Å, 4 La at 2.53–3.35 Å
O ×4 at 0.0009 0.2067 0.1827; neighbours 1 W at 1.89 Å, 3 La at 2.55–2.58 Å
O ×4 at 0.8471 0.7510 0.1118; neighbours 1 W at 1.78 Å, 3 La at 2.71–3.27 Å
O ×4 at 0.3221 0.3823 0.6495; neighbours 1 W at 1.89 Å, 3 La at 2.39–2.61 Å
O ×4 at 0.9744 0.7975 0.5815; neighbours 1 W at 1.92 Å, 3 La at 2.46–2.59 Å
O ×4 at 0.9718 0.0572 0.5693; neighbours 4 La at 2.32–2.46 Å
O ×4 at 0.3996 0.4485 0.0182; neighbours 1 W at 1.90 Å, 4 La at 2.64–3.35 Å
O ×4 at 0.3267 0.1569 0.5644; neighbours 1 W at 1.90 Å, 3 La at 2.45–2.61 Å
O ×4 at 0.3240 0.8056 0.2508; neighbours 2 W at 1.99–2.25 Å, 3 La at 2.55–2.99 Å
Volume 123.1 Å³ per formula unit, formation energy -675 kcal/mol

La2WO6
Space group P2_12_12_1 (No. 19), 36 atoms in the conventional cell
Cell: a = 5.450 Å, b = 9.368 Å, c = 10.320 Å
La ×4 at 0.0290 0.8954 0.0414; neighbours 9 O at 2.36–3.29 Å
La ×4 at 0.0231 0.7796 0.6335; neighbours 7 O at 2.44–2.50 Å
W ×4 at 0.0426 0.5044 0.1446; neighbours 6 O at 1.85–2.01 Å
O ×4 at 0.0591 0.1470 0.4816; neighbours 1 W at 1.95 Å, 3 La at 2.36–3.29 Å
O ×4 at 0.1725 0.0500 0.2234; neighbours 1 W at 1.85 Å, 2 La at 2.48–2.50 Å
O ×4 at 0.2020 0.3631 0.6751; neighbours 1 W at 1.89 Å, 3 La at 2.45–3.15 Å
O ×4 at 0.1801 0.3657 0.2547; neighbours 1 W at 1.88 Å, 2 La at 2.41–2.46 Å
O ×4 at 0.2161 0.8915 0.4402; neighbours 1 W at 1.97 Å, 3 La at 2.44–2.65 Å
O ×4 at 0.2454 0.5895 0.5101; neighbours 1 W at 2.01 Å, 3 La at 2.41–2.50 Å
Volume 131.7 Å³ per formula unit, formation energy -675 kcal/mol


### La6WO12
Space group R-3 (No. 148), 57 atoms in the conventional cell
Cell: a = 10.261 Å, c = 9.891 Å
La ×18 at 0.8751 0.2855 0.9817; neighbours 7 O at 2.32–2.75 Å
W ×3 at 0.3333 0.6667 0.6667; neighbours 6 O at 1.95 Å
O ×18 at 0.0411 0.1761 0.8937; neighbours 1 W at 1.95 Å, 3 La at 2.55–2.75 Å
O ×18 at 0.8567 0.2955 0.7381; neighbours 4 La at 2.32–2.42 Å
Volume 300.6 Å³ per formula unit, formation energy −1536 kcal/mol

---

### La2WO6
Space group Pbca (No. 61), 72 atoms in the conventional cell
Cell: a = 5.690 Å, b = 16.017 Å, c = 11.258 Å
La ×8 at 0.4109 0.4356 0.6372; neighbours 8 O at 2.33–3.26 Å
La ×8 at 0.4413 0.2619 0.8638; neighbours 10 O at 2.34–3.39 Å
W ×8 at 0.9060 0.3786 0.3751; neighbours 6 O at 1.79–2.22 Å
O ×8 at 0.4293 0.4784 0.2038; neighbours 1 W at 1.83 Å, 2 La at 2.43–2.49 Å
O ×8 at 0.6269 0.4129 0.4480; neighbours 1 W at 1.87 Å, 3 La at 2.49–3.14 Å
O ×8 at 0.5941 0.3923 0.9989; neighbours 1 W at 1.79 Å, 2 La at 2.47–2.73 Å
O ×8 at 0.1822 0.3517 0.7644; neighbours 4 La at 2.33–2.46 Å
O ×8 at 0.1623 0.3358 0.2665; neighbours 2 W at 2.02–2.22 Å, 2 La at 2.48 Å
O ×8 at 0.3602 0.2629 0.0797; neighbours 1 W at 1.94 Å, 5 La at 2.47–3.39 Å
Volume 128.3 Å³ per formula unit, formation energy −673 kcal/mol

---

### La2W19O57
Space group P-1 (No. 2), 78 atoms in the conventional cell
Cell: a = 8.512 Å, b = 8.520 Å, c = 16.173 Å, α = 77.86 °, β = 83.99 °, γ = 66.45 °
La ×2 at 0.3697 0.4489 0.7625; neighbours 12 O at 2.60–2.66 Å
W ×2 at 0.8499 0.7413 0.3148; neighbours 6 O at 1.85–1.96 Å
W ×2 at 0.3160 0.5132 0.3716; neighbours 6 O at 1.81–2.02 Å
W ×2 at 0.7987 0.3145 0.4238; neighbours 6 O at 1.83–1.99 Å
W ×2 at 0.2647 0.0980 0.4798; neighbours 6 O at 1.85–1.96 Å
W ×2 at 0.6358 0.0503 0.7301; neighbours 6 O at 1.82–2.01 Å
W ×2 at 0.0995 0.8442 0.7917; neighbours 6 O at 1.86–1.96 Å
W ×2 at 0.5818 0.6393 0.8454; neighbours 6 O at 1.83–1.99 Å
W ×2 at 0.0500 0.4160 0.8981; neighbours 6 O at 1.85–1.96 Å
W ×2 at 0.5342 0.2034 0.9462; neighbours 6 O at 1.85–1.96 Å
W ×1 at 0.0000 0.0000 0.0000; neighbours 6 O at 1.90 Å
O ×2 at 0.3492 0.7330 0.3136; neighbours 2 W at 1.88–2.02 Å, 1 La at 2.62 Å
O ×2 at 0.6064 0.8352 0.2882; neighbours 2 W at 1.92–1.96 Å, 1 La at 2.64 Å
O ×2 at 0.8123 0.5285 0.3650; neighbours 2 W at 1.91–1.96 Å, 1 La at 2.64 Å
O ×2 at 0.0798 0.6308 0.3420; neighbours 2 W at 1.86–1.91 Å
O ×2 at 0.2898 0.3135 0.4220; neighbours 2 W at 1.81–1.96 Å
O ×2 at 0.5543 0.4258 0.3912; neighbours 2 W at 1.90–1.99 Å, 1 La at 2.62 Å
O ×2 at 0.7636 0.1073 0.4727; neighbours 2 W at 1.85–1.90 Å
O ×2 at 0.8365 0.2471 0.3137; neighbours 2 W at 1.94–1.96 Å, 1 La at 2.61 Å
O ×2 at 0.0272 0.2099 0.4482; neighbours 2 W at 1.83–1.93 Å
O ×2 at 0.3154 0.0250 0.3702; neighbours 2 W at 1.82–1.95 Å
O ×1 at 0.5000 0.0000 0.5000; neighbours 2 W at 1.87 Å
O ×2 at 0.7900 0.8181 0.4195; neighbours 2 W at 1.86–1.89 Å
O ×2 at 0.2621 0.6036 0.4737; neighbours 2 W at 1.88–1.90 Å
O ×2 at 0.1303 0.0521 0.7375; neighbours 2 W at 1.85–1.91 Å
O ×2 at 0.6051 0.8423 0.7887; neighbours 2 W at 1.86–1.93 Å
O ×2 at 0.8684 0.9463 0.7625; neighbours 2 W at 1.87–1.90 Å
O ×2 at 0.0849 0.6266 0.8405; neighbours 2 W at 1.90–1.96 Å, 1 La at 2.64 Å
O ×2 at 0.3423 0.7293 0.8147; neighbours 2 W at 1.94 Å, 1 La at 2.61 Å
O ×2 at 0.6244 0.5505 0.7371; neighbours 2 W at 1.91–1.99 Å, 1 La at 2.60 Å
O ×2 at 0.5484 0.4215 0.8908; neighbours 2 W at 1.93–1.97 Å, 1 La at 2.62 Å
O ×2 at 0.8156 0.5262 0.8687; neighbours 2 W at 1.87–1.90 Å
O ×2 at 0.1109 0.3435 0.7894; neighbours 2 W at 1.92–1.94 Å, 1 La at 2.66 Å
O ×2 at 0.0263 0.2102 0.9475; neighbours 2 W at 1.85–1.90 Å
O ×2 at 0.2910 0.3190 0.9171; neighbours 2 W at 1.91–1.96 Å, 1 La at 2.65 Å
O ×1 at 0.5000 0.0000 0.0000; neighbours 2 W at 1.89 Å
O ×2 at 0.5742 0.1378 0.8401; neighbours 2 W at 1.87–2.01 Å, 1 La at 2.65 Å
O ×2 at 0.7634 0.1050 0.9737; neighbours 2 W at 1.85–1.90 Å
O ×2 at 0.0518 0.9204 0.8948; neighbours 2 W at 1.86–1.91 Å
O ×2 at 0.5260 0.7110 0.9477; neighbours 2 W at 1.83–1.95 Å
O ×1 at 0.0000 0.5000 0.0000; neighbours 2 W at 1.87 Å
Volume 1050.9 Å³ per formula unit, formation energy −4159 kcal/mol